## Crystal structure (computed, machine-learned potential, ±3 kJ/mol per atom)

### Li4CoOF5
Space group C2/m (No. 12), 22 atoms in the conventional cell
Cell: a = 9.960 Å, b = 3.630 Å, c = 6.395 Å, β = 115.60 °
Li ×4 at 0.8612 0.5000 0.6128; neighbours 4 F at 1.81–1.95 Å, 1 O at 2.25 Å
Li ×4 at 0.8343 0.5000 0.1918; neighbours 5 F at 1.89–2.06 Å, 1 O at 2.44 Å
Co ×2 at 0.5000 0.5000 0.0000; neighbours 2 O at 1.81 Å, 4 F at 1.98–2.07 Å
O ×2 at 0.5000 0.0000 0.0000; neighbours 2 Co at 1.81 Å, 4 Li at 2.25–2.44 Å
F ×2 at 0.5000 0.0000 0.5000; neighbours 4 Li at 1.81–1.95 Å
F ×4 at 0.8492 0.0000 0.1242; neighbours 3 Li at 1.89–2.06 Å, 1 Co at 1.98 Å
F ×4 at 0.8177 0.0000 0.6791; neighbours 4 Li at 1.95–2.01 Å, 1 Co at 2.07 Å
Volume 104.2 Å³ per formula unit, formation energy −2846 kJ/mol

* * *

## Crystal structures

### Li4Co7O2F14
Space group P1 (No. 1), 27 atoms in the conventional cell
Cell: a = 5.884 Å, b = 5.943 Å, c = 10.411 Å, α = 105.14 °, β = 92.23 °, γ = 117.95 °
Li ×1 at 0.8075 0.0891 0.4440; neighbours 1 O at 1.90 Å, 3 F at 1.91–1.97 Å
Li ×1 at 0.6759 0.8903 0.0555; neighbours 4 F at 1.87–2.02 Å
Li ×1 at 0.3186 0.1238 0.9476; neighbours 1 O at 1.90 Å, 3 F at 1.92–1.97 Å
Li ×1 at 0.1886 0.8927 0.5621; neighbours 4 F at 1.88–2.08 Å
Co ×1 at 0.9814 0.5098 0.9901; neighbours 6 F at 1.96–2.10 Å
Co ×1 at 0.7261 0.4996 0.2491; neighbours 2 O at 1.95 Å, 4 F at 2.11–2.22 Å
Co ×1 at 0.2526 0.0073 0.2440; neighbours 1 O at 1.91 Å, 5 F at 2.06–2.12 Å
Co ×1 at 0.7536 0.0002 0.7502; neighbours 6 F at 2.00–2.08 Å
Co ×1 at 0.5274 0.5054 0.5035; neighbours 1 O at 1.94 Å, 5 F at 2.01–2.18 Å
Co ×1 at 0.2712 0.4982 0.2503; neighbours 2 O at 1.96 Å, 4 F at 2.10–2.17 Å
Co ×1 at 0.2520 0.5034 0.7484; neighbours 6 F at 2.01–2.09 Å
O ×1 at 0.6075 0.7078 0.3767; neighbours 1 Li at 1.90 Å, 3 Co at 1.94–1.96 Å
O ×1 at 0.3737 0.2488 0.1396; neighbours 1 Li at 1.90 Å, 3 Co at 1.91–1.97 Å
F ×1 at 0.8748 0.7493 0.1214; neighbours 1 Li at 1.92 Å, 3 Co at 2.04–2.15 Å
F ×1 at 0.8923 0.2438 0.6369; neighbours 1 Li at 1.91 Å, 2 Co at 2.00 Å
F ×1 at 0.8925 0.2939 0.1291; neighbours 1 Li at 2.02 Å, 3 Co at 2.10–2.12 Å
F ×1 at 0.3866 0.7488 0.6279; neighbours 1 Li at 1.93 Å, 3 Co at 2.07–2.16 Å
F ×1 at 0.8758 0.7707 0.6299; neighbours 1 Li at 1.88 Å, 2 Co at 2.01 Å
F ×1 at 0.3444 0.7369 0.1198; neighbours 1 Li at 1.96 Å, 3 Co at 2.08–2.13 Å
F ×1 at 0.6373 0.2327 0.8781; neighbours 1 Li at 1.92 Å, 2 Co at 1.96–2.04 Å
F ×1 at 0.1383 0.2406 0.3773; neighbours 1 Li at 1.97 Å, 3 Co at 2.06–2.18 Å
F ×1 at 0.6161 0.2330 0.3770; neighbours 1 Li at 1.91 Å, 3 Co at 2.09–2.22 Å
F ×1 at 0.1400 0.7381 0.8759; neighbours 1 Li at 1.92 Å, 2 Co at 1.97–2.03 Å
F ×1 at 0.1185 0.7369 0.3522; neighbours 3 Co at 2.07–2.11 Å, 1 Li at 2.08 Å
F ×1 at 0.3677 0.2737 0.6211; neighbours 1 Li at 1.90 Å, 2 Co at 2.01 Å
F ×1 at 0.6118 0.7591 0.8665; neighbours 1 Li at 1.87 Å, 2 Co at 2.02 Å
F ×1 at 0.1176 0.2663 0.8759; neighbours 1 Li at 1.97 Å, 3 Co at 2.08–2.10 Å
Volume 304.8 Å³ per formula unit, formation energy -6083 kJ/mol

### LiCoOF2
Space group Cc (No. 9), 20 atoms in the conventional cell
Cell: a = 8.402 Å, b = 5.180 Å, c = 5.541 Å, β = 125.45 °
Li ×4 at 0.1929 0.7280 0.3484; neighbours 3 F at 1.89–2.02 Å, 2 O at 1.98–2.30 Å
Co ×4 at 0.9814 0.2451 0.2107; neighbours 2 O at 1.76–1.88 Å, 4 F at 2.01–2.09 Å
O ×4 at 0.7379 0.1359 0.9849; neighbours 2 Co at 1.76–1.88 Å, 2 Li at 1.98–2.30 Å
F ×4 at 0.9314 0.5937 0.0065; neighbours 2 Li at 1.90–2.02 Å, 2 Co at 2.04–2.09 Å
F ×4 at 0.0690 0.0733 0.9805; neighbours 1 Li at 1.89 Å, 2 Co at 2.01–2.05 Å
Volume 49.1 Å³ per formula unit, formation energy -1032 kJ/mol

### Li8CoO5F
Space group P1 (No. 1), 15 atoms in the conventional cell
Cell: a = 5.207 Å, b = 5.262 Å, c = 5.671 Å, α = 91.30 °, β = 115.46 °, γ = 114.25 °
Li ×1 at 0.2492 0.4749 0.3611; neighbours 1 F at 1.88 Å, 3 O at 1.88–2.01 Å
Li ×1 at 0.1278 0.2296 0.6563; neighbours 4 O at 1.88–2.09 Å
Li ×1 at 0.4086 0.8922 0.6482; neighbours 4 O at 1.89–2.08 Å
Li ×1 at 0.7286 0.3733 0.0181; neighbours 4 O at 2.02–2.13 Å, 1 F at 2.15 Å
Li ×1 at 0.2994 0.6618 0.9693; neighbours 4 O at 1.96–2.40 Å, 1 F at 2.33 Å
Li ×1 at 0.5726 0.0929 0.3399; neighbours 3 O at 1.89–2.07 Å, 1 F at 1.91 Å
Li ×1 at 0.8955 0.7929 0.3637; neighbours 3 O at 1.85–1.96 Å, 1 F at 1.85 Å
Li ×1 at 0.7567 0.5180 0.6530; neighbours 3 O at 1.85–1.90 Å, 1 F at 1.88 Å
Co ×1 at 0.9473 0.9627 0.9729; neighbours 5 O at 1.88–2.12 Å
O ×1 at 0.4996 0.5866 0.7644; neighbours 6 Li at 1.85–2.11 Å, 1 Co at 2.12 Å
O ×1 at 0.8775 0.1094 0.2359; neighbours 5 Li at 1.85–2.09 Å, 1 Co at 1.90 Å
O ×1 at 0.1600 0.7697 0.2292; neighbours 6 Li at 1.88–2.13 Å, 1 Co at 1.99 Å
O ×1 at 0.8198 0.2091 0.7555; neighbours 6 Li at 1.85–2.40 Å, 1 Co at 1.93 Å
O ×1 at 0.1127 0.8887 0.7576; neighbours 5 Li at 1.88–1.96 Å, 1 Co at 1.88 Å
F ×1 at 0.5446 0.4382 0.2749; neighbours 6 Li at 1.85–2.33 Å
Volume 124.1 Å³ per formula unit, formation energy -2968 kJ/mol

### Li3Co2O2F3
Space group I4/mmm (No. 139), 20 atoms in the conventional cell
Cell: a = 2.913 Å, c = 20.660 Å
Li ×4 at 0.0000 0.0000 0.5955; neighbours 5 F at 1.97–2.06 Å, 1 O at 2.08 Å
Li ×2 at 0.5000 0.5000 0.5000; neighbours 6 F at 1.93–2.06 Å
Co ×4 at 0.5000 0.5000 0.6989; neighbours 5 O at 2.06–2.16 Å, 1 F at 2.18 Å
O ×4 at 0.0000 0.0000 0.6963; neighbours 5 Co at 2.06–2.16 Å, 1 Li at 2.08 Å
F ×4 at 0.5000 0.5000 0.5934; neighbours 5 Li at 1.93–2.06 Å, 1 Co at 2.18 Å
F ×2 at 0.5000 0.5000 0.0000; neighbours 6 Li at 1.97–2.06 Å
Volume 87.7 Å³ per formula unit, formation energy -2282 kJ/mol

### Li3Co2OF5
Space group C2 (No. 5), 44 atoms in the conventional cell
Cell: a = 5.869 Å, b = 8.224 Å, c = 9.194 Å, β = 108.56 °
Li ×2 at 0.5000 0.0408 0.0000; neighbours 4 F at 2.08 Å, 2 O at 2.10 Å
Li ×4 at 0.3293 0.7909 0.1595; neighbours 2 O at 2.02 Å, 4 F at 2.03–2.19 Å
Li ×2 at 0.5000 0.2870 0.5000; neighbours 6 F at 2.00–2.17 Å
Li ×4 at 0.6767 0.5407 0.3553; neighbours 6 F at 1.91–2.19 Å
Co ×2 at 0.5000 0.5409 0.0000; neighbours 2 O at 2.01 Å, 4 F at 2.06 Å
Co ×2 at 0.5000 0.7915 0.5000; neighbours 6 F at 1.98–2.08 Å
Co ×4 at 0.8288 0.7910 0.1577; neighbours 2 O at 2.01 Å, 4 F at 2.08–2.13 Å
O ×2 at 0.5000 0.2969 0.0000; neighbours 3 Co at 2.01 Å, 3 Li at 2.02–2.11 Å
O ×2 at 0.5000 0.7849 0.0000; neighbours 3 Co at 2.01 Å, 3 Li at 2.02–2.10 Å
F ×4 at 0.3311 0.0381 0.1675; neighbours 3 Li at 2.03–2.19 Å, 2 Co at 2.06–2.08 Å
F ×2 at 0.5000 0.5512 0.5000; neighbours 3 Li at 1.93–2.17 Å, 1 Co at 1.98 Å
F ×4 at 0.6786 0.7720 0.3384; neighbours 3 Li at 1.91–2.19 Å, 2 Co at 2.08–2.12 Å
F ×4 at 0.8365 0.0438 0.1677; neighbours 3 Li at 2.03–2.18 Å, 2 Co at 2.06–2.08 Å
F ×4 at 0.6609 0.3097 0.3384; neighbours 3 Li at 1.91–2.18 Å, 2 Co at 2.08–2.13 Å
F ×2 at 0.5000 0.0320 0.5000; neighbours 3 Li at 1.94–2.10 Å, 1 Co at 1.98 Å
Volume 105.2 Å³ per formula unit, formation energy -2655 kJ/mol

### Li5Co7O3F13
Space group P1 (No. 1), 28 atoms in the conventional cell
Cell: a = 5.932 Å, b = 6.022 Å, c = 10.323 Å, α = 106.43 °, β = 90.42 °, γ = 119.14 °
Li ×1 at 0.6046 0.2053 0.8714; neighbours 1 O at 1.93 Å, 3 F at 1.93–1.98 Å
Li ×1 at 0.0092 0.0196 0.0102; neighbours 4 F at 1.92–1.96 Å
Li ×1 at 0.1068 0.2435 0.3645; neighbours 1 O at 1.88 Å, 3 F at 1.93–1.97 Å
Li ×1 at 0.5238 0.0438 0.5017; neighbours 1 O at 1.93 Å, 3 F at 1.96 Å
Li ×1 at 0.5609 0.6266 0.1925; neighbours 6 F at 1.97–2.10 Å
Co ×1 at 0.3258 0.6323 0.9349; neighbours 1 O at 1.93 Å, 5 F at 2.03–2.13 Å
Co ×1 at 0.0637 0.1213 0.6859; neighbours 6 F at 2.01–2.04 Å
Co ×1 at 0.5628 0.6256 0.6864; neighbours 2 O at 1.93–1.95 Å, 4 F at 2.13–2.18 Å
Co ×1 at 0.0637 0.6239 0.6867; neighbours 2 O at 1.94–1.96 Å, 4 F at 2.14–2.18 Å
Co ×1 at 0.8065 0.6008 0.4345; neighbours 2 O at 1.96 Å, 4 F at 2.12–2.18 Å
Co ×1 at 0.5783 0.1367 0.1932; neighbours 1 O at 1.93 Å, 5 F at 2.06–2.11 Å
Co ×1 at 0.0561 0.6175 0.1945; neighbours 1 O at 1.93 Å, 5 F at 2.06–2.11 Å
O ×1 at 0.4105 0.8178 0.8013; neighbours 1 Li at 1.93 Å, 3 Co at 1.93–1.96 Å
O ×1 at 0.7156 0.4319 0.5780; neighbours 1 Li at 1.93 Å, 3 Co at 1.93–1.96 Å
O ×1 at 0.9203 0.3846 0.3047; neighbours 1 Li at 1.88 Å, 3 Co at 1.93–1.96 Å
F ×1 at 0.4201 0.3592 0.8097; neighbours 1 Li at 1.94 Å, 3 Co at 2.03–2.18 Å
F ×1 at 0.9491 0.3611 0.8117; neighbours 1 Li at 1.98 Å, 3 Co at 2.04–2.18 Å
F ×1 at 0.1804 0.3581 0.5659; neighbours 1 Li at 1.97 Å, 3 Co at 2.02–2.14 Å
F ×1 at 0.9483 0.8932 0.8122; neighbours 1 Li at 1.93 Å, 3 Co at 2.04–2.17 Å
F ×1 at 0.7092 0.8842 0.5623; neighbours 1 Li at 1.97 Å, 3 Co at 2.02–2.16 Å
F ×1 at 0.1866 0.8882 0.5668; neighbours 1 Li at 1.97 Å, 3 Co at 2.01–2.18 Å
F ×1 at 0.4373 0.3755 0.3005; neighbours 2 Li at 1.93–1.99 Å, 2 Co at 2.07–2.13 Å
F ×1 at 0.9103 0.8471 0.3080; neighbours 2 Li at 1.97 Å, 2 Co at 2.07–2.12 Å
F ×1 at 0.6847 0.3803 0.0677; neighbours 2 Li at 1.93–2.10 Å, 2 Co at 2.10 Å
F ×1 at 0.2067 0.4107 0.0629; neighbours 2 Li at 1.95–2.05 Å, 2 Co at 2.03–2.08 Å
F ×1 at 0.4325 0.8714 0.3016; neighbours 2 Li at 1.96–2.05 Å, 2 Co at 2.06 Å
F ×1 at 0.6742 0.8689 0.0675; neighbours 2 Li at 1.92–2.09 Å, 2 Co at 2.04–2.08 Å
F ×1 at 0.2019 0.8707 0.0730; neighbours 1 Li at 1.96 Å, 3 Co at 2.11–2.13 Å
Volume 304.3 Å³ per formula unit, formation energy -6257 kJ/mol

### Li3Co5OF11
Space group P1 (No. 1), 20 atoms in the conventional cell
Cell: a = 5.086 Å, b = 5.460 Å, c = 8.958 Å, α = 73.49 °, β = 89.22 °, γ = 63.12 °
Li ×1 at 0.9768 0.0376 0.9999; neighbours 6 F at 1.89–2.27 Å
Li ×1 at 0.1977 0.5817 0.7306; neighbours 1 O at 1.89 Å, 4 F at 1.90–2.35 Å
Li ×1 at 0.7290 0.5243 0.2407; neighbours 6 F at 1.91–2.32 Å
Co ×1 at 0.5211 0.9979 0.5014; neighbours 1 O at 1.95 Å, 5 F at 2.00–2.22 Å
Co ×1 at 0.5414 0.9196 0.8551; neighbours 6 F at 2.00–2.11 Å
Co ×1 at 0.0512 0.8789 0.3504; neighbours 1 O at 1.92 Å, 5 F at 2.02–2.20 Å
Co ×1 at 0.8258 0.4060 0.6001; neighbours 1 O at 1.94 Å, 5 F at 2.01–2.25 Å
Co ×1 at 0.2852 0.4138 0.0925; neighbours 6 F at 2.00–2.05 Å
O ×1 at 0.9396 0.7125 0.5438; neighbours 1 Li at 1.89 Å, 3 Co at 1.92–1.95 Å
F ×1 at 0.5627 0.2103 0.6482; neighbours 3 Co at 2.03–2.11 Å, 1 Li at 2.35 Å
F ×1 at 0.4874 0.7137 0.7106; neighbours 1 Li at 1.90 Å, 3 Co at 2.03–2.25 Å
F ×1 at 0.9882 0.6949 0.1972; neighbours 2 Li at 1.91–2.16 Å, 2 Co at 2.02–2.05 Å
F ×1 at 0.5581 0.1976 0.9600; neighbours 1 Li at 1.89 Å, 2 Co at 2.00–2.03 Å
F ×1 at 0.0767 0.1840 0.4560; neighbours 3 Co at 2.00–2.19 Å, 1 Li at 2.32 Å
F ×1 at 0.0598 0.1850 0.1520; neighbours 2 Li at 1.90–2.21 Å, 2 Co at 2.01–2.08 Å
F ×1 at 0.9877 0.6999 0.8954; neighbours 2 Li at 1.90–2.27 Å, 2 Co at 2.01–2.05 Å
F ×1 at 0.4578 0.6972 0.0514; neighbours 2 Li at 1.91–2.25 Å, 2 Co at 2.00–2.05 Å
F ×1 at 0.0946 0.1916 0.8069; neighbours 2 Li at 1.91–2.33 Å, 2 Co at 2.01–2.04 Å
F ×1 at 0.5839 0.2143 0.2909; neighbours 3 Co at 2.03–2.20 Å, 1 Li at 2.07 Å
F ×1 at 0.5007 0.6885 0.3921; neighbours 1 Li at 1.92 Å, 3 Co at 2.03–2.22 Å
Volume 210.8 Å³ per formula unit, formation energy -4672 kJ/mol

### LiCo2OF3
Space group P2 (No. 3), 28 atoms in the conventional cell
Cell: a = 6.097 Å, b = 6.023 Å, c = 8.315 Å, β = 90.67 °
Li ×2 at 0.7697 0.0044 0.7495; neighbours 2 O at 2.00–2.02 Å, 4 F at 2.03–2.21 Å
Li ×1 at 0.5000 0.7764 0.5000; neighbours 6 F at 1.95–2.16 Å
Li ×1 at 0.0000 0.7721 0.5000; neighbours 6 F at 1.97–2.11 Å
Co ×1 at 0.0000 0.1986 0.0000; neighbours 4 O at 1.97–2.00 Å, 2 F at 2.43 Å
Co ×1 at 0.5000 0.2097 0.0000; neighbours 2 O at 1.93 Å, 4 F at 2.14 Å
Co ×2 at 0.7780 0.2507 0.3684; neighbours 1 O at 1.87 Å, 3 F at 1.96–1.99 Å
Co ×2 at 0.7629 0.4954 0.7437; neighbours 1 O at 1.92 Å, 5 F at 2.05–2.11 Å
Co ×2 at 0.7381 0.7627 0.1281; neighbours 1 O at 1.85 Å, 3 F at 1.99 Å
O ×2 at 0.7407 0.0026 0.9892; neighbours 3 Co at 1.85–1.97 Å, 1 Li at 2.00 Å
O ×2 at 0.9787 0.2649 0.7651; neighbours 3 Co at 1.87–2.00 Å, 1 Li at 2.02 Å
F ×2 at 0.5124 0.2545 0.7438; neighbours 3 Co at 1.99–2.15 Å, 1 Li at 2.17 Å
F ×2 at 0.7212 0.4861 0.9953; neighbours 4 Co at 2.00–2.43 Å
F ×2 at 0.7538 0.5252 0.4986; neighbours 2 Co at 1.98–2.05 Å, 2 Li at 2.11–2.16 Å
F ×2 at 0.0091 0.7531 0.2638; neighbours 2 Li at 1.97–2.03 Å, 2 Co at 1.99–2.09 Å
F ×2 at 0.5236 0.7353 0.7325; neighbours 2 Li at 1.95–2.21 Å, 2 Co at 1.99–2.05 Å
F ×2 at 0.7508 0.9867 0.5047; neighbours 1 Co at 1.96 Å, 3 Li at 1.99–2.04 Å
Volume 76.3 Å³ per formula unit, formation energy -1452 kJ/mol